## Relaxed crystal structures (calculated, ±0.05 eV per atom)

Zn2GaH8P3N2O12
Space group P1 (No. 1), 112 atoms in the conventional cell
Cell: a = 11.491 Å, b = 11.663 Å, c = 11.791 Å, α = 108.84 °, β = 105.17 °, γ = 108.50 °
Zn: neighbours 2 to 4 O at 1.86–2.23 Å, 0 to 1 Ga at 2.37–2.39 Å
Ga: neighbours 3 to 5 O at 1.82–2.15 Å, 0 to 1 Zn at 2.37–2.39 Å
P: neighbours 4 O at 1.48–1.64 Å
H: neighbours 1 N at 1.02–1.05 Å
N: neighbours 4 H at 1.02–1.05 Å
O: neighbours 0 to 2 P at 1.48–1.64 Å, 0 to 2 Zn at 1.86–2.23 Å, 0 to 2 Ga at 1.82–2.15 Å, 0 to 1 O at 1.49–1.56 Å
Volume 324.1 Å³ per formula unit, formation energy -42.42 eV per formula unit

ZnGaH4P2NO8
Space group P2_1 (No. 4), 68 atoms in the conventional cell
Cell: a = 8.578 Å, b = 10.001 Å, c = 9.031 Å, β = 90.49 °
Zn ×2 at 0.9180 0.9072 0.0314
Zn ×2 at 0.5755 0.3101 0.6758
Ga ×2 at 0.8640 0.6574 0.5687
Ga ×2 at 0.5872 0.1586 0.1652
P ×2 at 0.9359 0.1818 0.1404
P ×2 at 0.9402 0.3662 0.6557
P ×2 at 0.5653 0.8797 0.0141
P ×2 at 0.5263 0.5811 0.5211
H ×2 at 0.8518 0.6163 0.1108
H ×2 at 0.8759 0.9130 0.5927
H ×2 at 0.7944 0.4625 0.1449
H ×2 at 0.8552 0.1843 0.5342
H ×2 at 0.7329 0.5884 0.2552
H ×2 at 0.7617 0.8473 0.7196
H ×2 at 0.6641 0.5736 0.0830
H ×2 at 0.6936 0.8743 0.5513
N ×2 at 0.7604 0.5611 0.1490
N ×2 at 0.7903 0.8441 0.6098
O ×2 at 0.9422 0.0987 0.9994
O ×2 at 0.9512 0.4769 0.5394
O ×2 at 0.9352 0.3305 0.1058
O ×2 at 0.9564 0.2262 0.5533
O ×2 at 0.9223 0.8557 0.2412
O ×2 at 0.9226 0.6424 0.7648
O ×2 at 0.7878 0.1476 0.2307
O ×2 at 0.7860 0.3570 0.7297
O ×2 at 0.7215 0.8583 0.9404
O ×2 at 0.6882 0.6147 0.4523
O ×2 at 0.5648 0.3261 0.0894
O ×2 at 0.5635 0.8101 0.1625
O ×2 at 0.6045 0.1461 0.5669
O ×2 at 0.5433 0.6393 0.6794
O ×2 at 0.5276 0.0317 0.0291
O ×2 at 0.4988 0.4319 0.5256
Volume 193.7 Å³ per formula unit, formation energy -30.94 eV per formula unit

NaGa3H4P2O12
Space group P2_1/c (No. 14), 88 atoms in the conventional cell
Cell: a = 7.232 Å, b = 10.289 Å, c = 12.633 Å, β = 116.38 °
Na ×4 at 0.2430 0.5785 0.6968
Ga ×4 at 0.9836 0.2182 0.5399
Ga ×4 at 0.4766 0.7581 0.5422
Ga ×4 at 0.7460 0.5634 0.7351
P ×4 at 0.9439 0.8291 0.6936
P ×4 at 0.4453 0.3101 0.6796
H ×4 at 0.7302 0.6037 0.5352
H ×4 at 0.7204 0.0456 0.5523
H ×4 at 0.8077 0.4001 0.5678
H ×4 at 0.2081 0.0099 0.5662
O ×4 at 0.7779 0.3498 0.4972
O ×4 at 0.2751 0.8926 0.5047
O ×4 at 0.6414 0.6035 0.5744
O ×4 at 0.7210 0.8716 0.6137
O ×4 at 0.1518 0.0730 0.6025
O ×4 at 0.2172 0.3376 0.5942
O ×4 at 0.0530 0.7825 0.6213
O ×4 at 0.5550 0.2362 0.6189
O ×4 at 0.9475 0.4465 0.7275
O ×4 at 0.0442 0.2162 0.7226
O ×4 at 0.5335 0.7220 0.7155
O ×4 at 0.5372 0.4436 0.7255
Volume 210.6 Å³ per formula unit, formation energy -46.49 eV per formula unit

Na3GaH2P2O9
Space group C2/m (No. 12), 68 atoms in the conventional cell
Cell: a = 15.341 Å, b = 7.118 Å, c = 7.012 Å, β = 96.38 °
Na ×4 at 0.0000 0.7648 0.5000
Na ×4 at 0.3877 0.0000 0.7902
Na ×4 at 0.2500 0.2500 0.0000
Ga ×4 at 0.2500 0.2500 0.5000
P ×4 at 0.1201 0.5000 0.7256
P ×4 at 0.3806 0.5000 0.7976
H ×4 at 0.4399 0.5000 0.1049
H ×4 at 0.3106 0.5000 0.3163
O ×4 at 0.0214 0.5000 0.7176
O ×4 at 0.1668 0.5000 0.9276
O ×8 at 0.1470 0.3226 0.6148
O ×8 at 0.3294 0.3220 0.7348
O ×4 at 0.4724 0.5000 0.7391
O ×4 at 0.3820 0.5000 0.0252
O ×4 at 0.2590 0.5000 0.3832
Volume 190.3 Å³ per formula unit, formation energy -39.00 eV per formula unit

GaHO2
Space group Fdd2 (No. 43), 64 atoms in the conventional cell
Cell: a = 6.667 Å, b = 8.915 Å, c = 9.066 Å
Ga ×16 at 0.9683 0.2780 0.0984
H ×16 at 0.6516 0.5329 0.0750
O ×16 at 0.3080 0.6165 0.1657
O ×16 at 0.6473 0.6181 0.0045
Volume 33.7 Å³ per formula unit, formation energy -6.76 eV per formula unit

GaHO2
Space group Pnma (No. 62), 16 atoms in the conventional cell
Cell: a = 9.737 Å, b = 2.959 Å, c = 4.502 Å
Ga ×4 at 0.8551 0.2500 0.4471
H ×4 at 0.0888 0.2500 0.0973
O ×4 at 0.1947 0.2500 0.8016
O ×4 at 0.0557 0.2500 0.3055
Volume 32.4 Å³ per formula unit, formation energy -7.46 eV per formula unit

GaH3O3
Space group R-3 (No. 148), 84 atoms in the conventional cell
Cell: a = 10.544 Å, c = 6.374 Å
Ga ×9 at 0.5000 0.0000 0.5000
Ga ×3 at 0.3333 0.6667 0.1667
H ×18 at 0.2713 0.3601 0.1758
H ×18 at 0.4017 0.8498 0.8958
O ×18 at 0.2246 0.2719 0.0879
O ×18 at 0.3161 0.8115 0.9893
Volume 51.1 Å³ per formula unit, formation energy -10.84 eV per formula unit
Same arrangement of atoms: LuH3O3, InH3O3, ScH3O3

GaHO2
Space group Fdd2 (No. 43), 64 atoms in the conventional cell
Cell: a = 8.579 Å, b = 9.688 Å, c = 5.920 Å
Ga ×8 at 0.2500 0.7500 0.6799
Ga ×8 at 0.2500 0.2500 0.6570
H ×16 at 0.4772 0.7415 0.4182
O ×16 at 0.8797 0.6749 0.4197
O ×16 at 0.3794 0.6790 0.4174
Volume 30.7 Å³ per formula unit, formation energy -7.34 eV per formula unit